## Reaction energies between solids at 0 K (calculated)

3 ZnS + Sc2Se3 → 3 ZnSe + Sc2S3   -47 ± 30 kJ/mol
3 MgO + Ga2S3 → 3 MgS + Ga2O3   120 ± 20 kJ/mol